## Crystal structures (calculated, from a machine-learned potential, ±0.7 kcal/mol per atom)

Li3Mn2P2O8F3
Space group Cm (No. 8), 36 atoms in the conventional cell
Cell: a = 8.777 Å, b = 10.198 Å, c = 5.981 Å, β = 132.05 °
Li ×2 at 0.3937 0.0000 0.1237; neighbours 2 F at 2.00 Å, 2 O at 2.03 Å
Li ×2 at 0.7199 0.5000 0.4487; neighbours 1 F at 1.89 Å, 4 O at 2.13–2.32 Å
Li ×2 at 0.6668 0.0000 0.9518; neighbours 2 O at 2.01 Å, 2 F at 2.10 Å
Mn ×4 at 0.9945 0.8103 0.9893; neighbours 4 O at 1.85–2.20 Å, 2 F at 1.92–1.94 Å
P ×4 at 0.5035 0.7653 0.5084; neighbours 4 O at 1.52–1.55 Å
O ×4 at 0.4446 0.6691 0.6383; neighbours 1 P at 1.54 Å, 1 Mn at 1.85 Å
O ×4 at 0.3234 0.8552 0.2738; neighbours 1 P at 1.53 Å, 2 Li at 2.03–2.32 Å, 1 Mn at 2.20 Å
O ×4 at 0.6870 0.8478 0.7594; neighbours 1 P at 1.52 Å, 1 Li at 2.01 Å, 1 Mn at 2.09 Å
O ×4 at 0.5576 0.6765 0.3608; neighbours 1 P at 1.55 Å, 1 Mn at 1.90 Å, 1 Li at 2.13 Å
F ×2 at 0.5069 0.5000 0.0256; neighbours 1 Li at 1.89 Å, 2 Mn at 1.94 Å
F ×4 at 0.9830 0.6223 0.9696; neighbours 1 Mn at 1.92 Å, 2 Li at 2.00–2.10 Å
Volume 198.8 Å³ per formula unit, formation energy -1067 kcal/mol

---

Li3Mn2P2O8F3
Space group Pc (No. 7), 36 atoms in the conventional cell
Cell: a = 5.981 Å, b = 10.202 Å, c = 8.772 Å, β = 132.03 °
Li ×2 at 0.4492 0.7529 0.2191; neighbours 1 F at 1.89 Å, 4 O at 2.11–2.35 Å
Li ×2 at 0.9511 0.2509 0.1664; neighbours 2 O at 2.01 Å, 2 F at 2.08–2.11 Å
Li ×2 at 0.1246 0.7493 0.3945; neighbours 2 F at 1.99 Å, 2 O at 2.02 Å
Mn ×2 at 0.9921 0.5605 0.9963; neighbours 4 O at 1.85–2.20 Å, 2 F at 1.92–1.94 Å
Mn ×2 at 0.9866 0.9399 0.9930; neighbours 4 O at 1.85–2.21 Å, 2 F at 1.92–1.94 Å
P ×2 at 0.5066 0.9844 0.5023; neighbours 4 O at 1.52–1.54 Å
P ×2 at 0.5101 0.4851 0.0047; neighbours 4 O at 1.52–1.55 Å
O ×2 at 0.7579 0.9020 0.6857; neighbours 1 P at 1.52 Å, 1 Li at 2.01 Å, 1 Mn at 2.09 Å
O ×2 at 0.7607 0.4027 0.1883; neighbours 1 P at 1.52 Å, 1 Li at 2.01 Å, 1 Mn at 2.09 Å
O ×2 at 0.6359 0.0810 0.4435; neighbours 1 P at 1.54 Å, 1 Mn at 1.85 Å
O ×2 at 0.6406 0.5808 0.9459; neighbours 1 P at 1.54 Å, 1 Mn at 1.85 Å
O ×2 at 0.3587 0.0727 0.5567; neighbours 1 P at 1.54 Å, 1 Mn at 1.90 Å, 1 Li at 2.11 Å
O ×2 at 0.3631 0.5745 0.0588; neighbours 1 P at 1.55 Å, 1 Mn at 1.90 Å, 1 Li at 2.14 Å
O ×2 at 0.2722 0.8945 0.3222; neighbours 1 P at 1.53 Å, 2 Li at 2.03–2.30 Å, 1 Mn at 2.21 Å
O ×2 at 0.2750 0.3952 0.8246; neighbours 1 P at 1.53 Å, 2 Li at 2.02–2.35 Å, 1 Mn at 2.20 Å
F ×2 at 0.0258 0.7504 0.0070; neighbours 1 Li at 1.89 Å, 2 Mn at 1.94 Å
F ×2 at 0.9638 0.8721 0.4791; neighbours 1 Mn at 1.92 Å, 2 Li at 2.00–2.11 Å
F ×2 at 0.9757 0.3725 0.9871; neighbours 1 Mn at 1.92 Å, 2 Li at 1.99–2.08 Å
Volume 198.8 Å³ per formula unit, formation energy -1067 kcal/mol

---

Li2Mn2P2O7F2
Space group Pbcn (No. 60), 60 atoms in the conventional cell
Cell: a = 7.045 Å, b = 10.870 Å, c = 10.207 Å
Li ×8 at 0.7556 0.2210 0.0183; neighbours 2 F at 1.82–2.27 Å, 2 O at 1.97–2.02 Å
Mn ×4 at 0.0000 0.0000 0.0000; neighbours 2 F at 2.09 Å, 4 O at 2.13–2.19 Å
Mn ×4 at 0.0000 0.1758 0.2500; neighbours 2 F at 2.12 Å, 4 O at 2.13–2.17 Å
P ×8 at 0.2920 0.0660 0.7490; neighbours 4 O at 1.51–1.60 Å
O ×8 at 0.1736 0.0272 0.3248; neighbours 1 P at 1.52 Å, 2 Mn at 2.17–2.19 Å
O ×4 at 0.5000 0.0060 0.7500; neighbours 2 P at 1.60 Å
O ×8 at 0.2301 0.0783 0.6076; neighbours 1 P at 1.51 Å, 1 Li at 2.02 Å, 1 Mn at 2.13 Å
O ×8 at 0.3038 0.1894 0.8171; neighbours 1 P at 1.51 Å, 1 Li at 1.97 Å, 1 Mn at 2.13 Å
F ×8 at 0.0691 0.1818 0.0483; neighbours 2 Li at 1.82–2.27 Å, 2 Mn at 2.09–2.12 Å
Volume 195.4 Å³ per formula unit, formation energy -918 kcal/mol

---

Li3MnP2O6F4
Space group P2_1/c (No. 14), 32 atoms in the conventional cell
Cell: a = 6.310 Å, b = 7.346 Å, c = 7.560 Å, β = 91.00 °
Li ×2 at 0.5000 0.5000 0.0000; neighbours 4 O at 1.99–2.25 Å, 2 F at 2.07 Å
Li ×4 at 0.2599 0.2403 0.8194; neighbours 2 F at 1.84–2.29 Å, 3 O at 1.89–2.20 Å
Mn ×2 at 0.0000 0.5000 0.0000; neighbours 2 F at 1.86 Å, 4 O at 1.91–2.17 Å
P ×4 at 0.2513 0.8417 0.1383; neighbours 3 O at 1.48–1.53 Å, 1 F at 1.57 Å
O ×4 at 0.2373 0.5379 0.7992; neighbours 1 P at 1.51 Å, 1 Mn at 2.17 Å, 2 Li at 2.20–2.25 Å
O ×4 at 0.9501 0.2736 0.8832; neighbours 1 P at 1.53 Å, 1 Mn at 1.91 Å, 1 Li at 2.04 Å
O ×4 at 0.5497 0.2630 0.8814; neighbours 1 P at 1.48 Å, 2 Li at 1.89–1.99 Å
F ×4 at 0.2312 0.3894 0.1119; neighbours 2 Li at 1.84–2.07 Å, 1 Mn at 1.86 Å
F ×4 at 0.2367 0.9753 0.9767; neighbours 1 P at 1.57 Å, 1 Li at 2.29 Å
Volume 175.2 Å³ per formula unit, formation energy -1008 kcal/mol

---

Li2MnPO4F
Space group P1 (No. 1), 18 atoms in the conventional cell
Cell: a = 5.335 Å, b = 5.410 Å, c = 7.355 Å, α = 107.17 °, β = 108.30 °, γ = 95.74 °
Li ×1 at 0.1379 0.5376 0.1023; neighbours 1 F at 1.86 Å, 3 O at 1.94–1.99 Å
Li ×1 at 0.5250 0.1917 0.8628; neighbours 4 O at 2.04–2.11 Å, 1 F at 2.05 Å
Li ×1 at 0.4974 0.9114 0.4739; neighbours 2 F at 1.87–2.10 Å, 3 O at 1.90–2.11 Å
Li ×1 at 0.7515 0.4347 0.6735; neighbours 3 O at 1.96–2.16 Å, 1 F at 1.98 Å
Mn ×1 at 0.0033 0.9974 0.0168; neighbours 4 O at 2.11–2.15 Å, 2 F at 2.12–2.23 Å
Mn ×1 at 0.0062 0.0017 0.5043; neighbours 4 O at 2.10–2.21 Å, 2 F at 2.10–2.26 Å
P ×1 at 0.6572 0.3666 0.2603; neighbours 4 O at 1.53–1.55 Å
P ×1 at 0.3475 0.6468 0.7789; neighbours 4 O at 1.52–1.55 Å
O ×1 at 0.3087 0.8294 0.6508; neighbours 1 P at 1.54 Å, 2 Li at 1.99–2.05 Å, 1 Mn at 2.11 Å
O ×1 at 0.7017 0.1987 0.3991; neighbours 1 P at 1.54 Å, 2 Li at 1.96–2.11 Å, 1 Mn at 2.10 Å
O ×1 at 0.3382 0.3578 0.6550; neighbours 1 P at 1.55 Å, 2 Li at 2.04–2.16 Å, 1 Mn at 2.21 Å
O ×1 at 0.1169 0.6485 0.8642; neighbours 1 P at 1.55 Å, 2 Li at 1.99 Å, 1 Mn at 2.14 Å
O ×1 at 0.8532 0.3346 0.1441; neighbours 1 P at 1.54 Å, 2 Li at 1.94–2.11 Å, 1 Mn at 2.14 Å
O ×1 at 0.3700 0.2755 0.0947; neighbours 1 P at 1.55 Å, 2 Li at 1.97–2.07 Å, 1 Mn at 2.15 Å
O ×1 at 0.6960 0.6533 0.3967; neighbours 1 P at 1.53 Å, 1 Li at 1.90 Å, 1 Mn at 2.14 Å
O ×1 at 0.6282 0.7491 0.9436; neighbours 1 P at 1.52 Å, 1 Mn at 2.11 Å
F ×1 at 0.8235 0.1180 0.7477; neighbours 3 Li at 1.98–2.10 Å, 2 Mn at 2.23–2.26 Å
F ×1 at 0.1656 0.8789 0.2727; neighbours 2 Li at 1.86 Å, 2 Mn at 2.10–2.12 Å
Volume 94.1 Å³ per formula unit, formation energy -555 kcal/mol

---

Li15Mn8P8O32F8
Space group P1 (No. 1), 71 atoms in the conventional cell
Cell: a = 5.065 Å, b = 12.715 Å, c = 13.119 Å, α = 118.70 °, β = 90.08 °, γ = 90.33 °
Li: neighbours 1 to 2 F at 1.89–2.36 Å, 3 to 4 O at 1.92–2.46 Å
Mn: neighbours 4 O at 1.90–2.22 Å, 2 F at 2.02–2.42 Å
P: neighbours 4 O at 1.52–1.56 Å
O: neighbours 1 P at 1.52–1.56 Å, 1 Mn at 1.90–2.22 Å, 1 to 2 Li at 1.92–2.46 Å
F: neighbours 2 to 3 Li at 1.89–2.36 Å, 2 Mn at 2.02–2.42 Å
Volume 741.1 Å³ per formula unit, formation energy -4388 kcal/mol